# Mixtures of solids and their lowest-energy products at 0 K (calculated)

Be3N2 + AcN: no products of lower energy found
Bi2S3 + 2 Nd -> 2 Bi + Nd2S3   -10.62 ± 0.2 eV
Nb2O5 + Au2O3: no products of lower energy found
3 WCl4 + 6 Cu -> 5 CuCl + CuW3Cl7   -1.71 ± 0.4 eV

---

ZnO + Tc: no products of lower energy found
3 WO3 + Sc2O3 = Sc2W3O12   -7 ± 7 kcal/mol

---

24 GeS + 12 Ce -> 21 Ge + 4 Ce2S3 + Ce4Ge3S12
Formation energies (eV): GeS -0.611; Ce 0.000; Ge 0.000; Ce2S3 -12.323; Ce4Ge3S12 -29.283.
ΔE = 21×(0.000) + 4×(-12.323) + 1×(-29.283) − 24×(-0.611) − 12×(0.000) ≈ -63.91 ± 1.4 eV

3 MnO2 + 4 Er -> 3 Mn + 2 Er2O3
Formation energies (eV): MnO2 -5.50; Er 0.00; Mn 0.00; Er2O3 -19.69.
ΔE = 3×(0.00) + 2×(-19.69) − 3×(-5.50) − 4×(0.00) = -22.88 ± 0.3 eV

TbN + Ce: no products of lower energy found

---

Lu2S3 + SnS: no products of lower energy found

TiI4 + PtI4: no products of lower energy found

4 WBr6 + 6 Ti ⟶ W + 6 TiBr3 + 3 WBr2
Formation energies (eV): WBr6 -3.08; Ti 0.00; W 0.00; TiBr3 -5.60; WBr2 -1.57.
ΔE = 1×(0.00) + 6×(-5.60) + 3×(-1.57) − 4×(-3.08) − 6×(0.00) = -25.99 ± 0.7 eV